Relaxed crystal structure (calculated, ±1.2 kcal/mol per atom)

### YSc
Space group P-6m2 (No. 187), 2 atoms in the conventional cell
Cell: a = 3.494 Å, c = 5.419 Å
Y ×1 at 0.3333 0.6667 0.5000; neighbours 6 Sc at 3.38 Å, 6 Y at 3.49 Å
Sc ×1 at 0.6667 0.3333 0.0000; neighbours 6 Y at 3.38 Å, 6 Sc at 3.49 Å
Volume 57.3 Å³ per formula unit, formation energy 2 kcal/mol
Same arrangement of atoms: TbNd, LiPd, BaCe, LaAc

Relaxed crystal structures

HgBrO4
Space group Pbcm (No. 57), 24 atoms in the conventional cell
Cell: a = 4.416 Å, b = 10.908 Å, c = 7.556 Å
Hg ×4 at 0.4970 0.7500 0.0000; neighbours 6 O at 2.08–2.71 Å
Br ×4 at 0.9751 0.5379 0.2500; neighbours 3 O at 1.66 Å
O ×4 at 0.5908 0.8190 0.2500; neighbours 2 Hg at 2.08 Å
O ×4 at 0.6048 0.5135 0.2500; neighbours 1 Br at 1.66 Å
O ×8 at 0.9809 0.1307 0.0771; neighbours 1 Br at 1.66 Å, 2 Hg at 2.55–2.71 Å
Volume 91.0 Å³ per formula unit, formation energy 26 kcal/mol

NdTa2O6F
Space group Ima2 (No. 46), 40 atoms in the conventional cell
Cell: a = 7.270 Å, b = 10.251 Å, c = 7.601 Å
Nd ×4 at 0.2500 0.7446 0.7580; neighbours 2 F at 2.22 Å, 6 O at 2.53–2.61 Å
Ta ×4 at 0.7500 0.7414 0.2261; neighbours 6 O at 1.82–2.17 Å
Ta ×4 at 0.0000 0.5000 0.5012; neighbours 6 O at 1.96–1.98 Å
O ×4 at 0.7500 0.6909 0.9967; neighbours 2 Ta at 1.82–2.17 Å
O ×4 at 0.2500 0.5766 0.5029; neighbours 2 Ta at 1.98 Å, 2 Nd at 2.59–2.61 Å
O ×8 at 0.0480 0.3696 0.6845; neighbours 2 Ta at 1.96–2.00 Å, 1 Nd at 2.53 Å
O ×8 at 0.9519 0.8705 0.8171; neighbours 2 Ta at 1.96–1.99 Å, 1 Nd at 2.56 Å
F ×4 at 0.2500 0.8621 0.5120; neighbours 2 Nd at 2.22 Å
Volume 141.6 Å³ per formula unit, formation energy -779 kcal/mol

La2IrRh3Ge4
Space group P-4m2 (No. 115), 10 atoms in the conventional cell
Cell: a = 4.165 Å, c = 10.504 Å
La ×2 at 0.0000 0.5000 0.7503; neighbours 10 Ge at 3.22–3.93 Å, 6 Rh at 3.35 Å, 2 Ir at 3.35 Å, 4 La at 4.16 Å
Ge ×2 at 0.5000 0.0000 0.8754; neighbours 2 Rh at 2.46 Å, 2 Ir at 2.46 Å, 1 Ge at 2.65 Å, 5 La at 3.22–3.93 Å
Ge ×2 at 0.0000 0.5000 0.3771; neighbours 4 Rh at 2.45 Å, 1 Ge at 2.65 Å, 5 La at 3.23–3.92 Å
Ir ×1 at 0.0000 0.0000 0.0000; neighbours 4 Ge at 2.46 Å, 4 Rh at 2.94 Å, 4 La at 3.35 Å
Rh ×1 at 0.5000 0.5000 0.5000; neighbours 4 Ge at 2.45 Å, 4 Rh at 2.94 Å, 4 La at 3.35 Å
Rh ×1 at 0.5000 0.5000 0.0000; neighbours 4 Ge at 2.46 Å, 4 Ir at 2.94 Å, 4 La at 3.35 Å
Rh ×1 at 0.0000 0.0000 0.5000; neighbours 4 Ge at 2.45 Å, 4 Rh at 2.94 Å, 4 La at 3.35 Å
Volume 182.2 Å³ per formula unit, formation energy -216 kcal/mol

MgMnV4O12
Space group P1 (No. 1), 18 atoms in the conventional cell
Cell: a = 4.853 Å, b = 5.223 Å, c = 7.590 Å, α = 96.93 °, β = 90.90 °, γ = 90.19 °
Mg ×1 at 0.4996 0.9272 0.2882; neighbours 6 O at 2.01–2.15 Å
Mn ×1 at 0.0015 0.4144 0.2913; neighbours 6 O at 1.92–2.21 Å
V ×1 at 0.0101 0.9783 0.9901; neighbours 6 O at 1.63–2.14 Å
V ×1 at 0.4977 0.5332 0.5371; neighbours 6 O at 1.63–2.64 Å
V ×1 at 0.0090 0.0202 0.5348; neighbours 6 O at 1.63–2.58 Å
V ×1 at 0.5066 0.4745 0.9897; neighbours 6 O at 1.63–2.18 Å
O ×1 at 0.2827 0.2365 0.4129; neighbours 1 Mn at 1.94 Å, 2 V at 2.00–2.04 Å, 1 Mg at 2.07 Å
O ×1 at 0.1169 0.0304 0.7398; neighbours 2 V at 1.63–2.03 Å
O ×1 at 0.3150 0.8509 0.0481; neighbours 2 V at 1.70–2.18 Å, 1 Mg at 2.01 Å
O ×1 at 0.1893 0.7139 0.4080; neighbours 1 Mn at 1.92 Å, 2 V at 1.98–2.07 Å, 1 Mg at 2.15 Å
O ×1 at 0.8214 0.7258 0.9239; neighbours 2 V at 1.63–2.11 Å
O ×1 at 0.3868 0.5427 0.7399; neighbours 2 V at 1.63–2.05 Å
O ×1 at 0.6590 0.5527 0.2085; neighbours 2 V at 1.81–2.64 Å, 1 Mn at 1.94 Å, 1 Mg at 2.13 Å
O ×1 at 0.1951 0.3505 0.0429; neighbours 2 V at 1.72–2.13 Å, 1 Mn at 2.11 Å
O ×1 at 0.7833 0.3360 0.5325; neighbours 2 V at 1.73–1.98 Å, 1 Mn at 2.21 Å
O ×1 at 0.6840 0.2216 0.9161; neighbours 2 V at 1.63–2.14 Å
O ×1 at 0.8649 0.0698 0.2118; neighbours 2 V at 1.84–2.58 Å, 1 Mn at 1.94 Å, 1 Mg at 2.04 Å
O ×1 at 0.6711 0.8364 0.5226; neighbours 2 V at 1.81–1.89 Å, 1 Mg at 2.06 Å
Volume 191.0 Å³ per formula unit, formation energy -996 kcal/mol

Y2O3
Space group P-3m1 (No. 164), 5 atoms in the conventional cell
Cell: a = 3.643 Å, c = 5.813 Å
Y ×2 at 0.6667 0.3333 0.7510; neighbours 7 O at 2.19–2.55 Å
O ×2 at 0.6667 0.3333 0.3530; neighbours 4 Y at 2.19–2.31 Å
O ×1 at 0.0000 0.0000 0.0000; neighbours 6 Y at 2.55 Å
Volume 66.8 Å³ per formula unit, formation energy -453 kcal/mol

LiPt2Ge
Space group Fm-3m (No. 225), 16 atoms in the conventional cell
Cell: a = 5.993 Å
Li ×4 at 0.5000 0.0000 0.0000; neighbours 8 Pt at 2.60 Å, 6 Ge at 3.00 Å
Ge ×4 at 0.0000 0.0000 0.0000; neighbours 8 Pt at 2.60 Å, 6 Li at 3.00 Å
Pt ×8 at 0.7500 0.7500 0.7500; neighbours 4 Li at 2.60 Å, 4 Ge at 2.60 Å, 6 Pt at 3.00 Å
Volume 53.8 Å³ per formula unit, formation energy -47 kcal/mol